## SrSb2O6 polymorphs (calculated, machine-learned potential, ±7 meV/atom)

A) P-31m, 128.1 Å³ per formula unit, relative energy 0 meV/atom; a = 5.261 Å, c = 5.344 Å
   Sr: 6 O at 2.53 Å
   Sb: 6 O at 1.98 Å
   O: 2 Sb at 1.98 Å, 1 Sr at 2.53 Å
B) C2/c, 131.0 Å³ per formula unit, relative energy 137 meV/atom; a = 12.352 Å, b = 7.275 Å, c = 12.348 Å, β = 109.2 °
   Sr: 6 O at 2.52–2.84 Å
   Sb: 6 O at 1.94–1.98 Å
   O: 2 Sb at 1.94–1.98 Å, 0 to 2 Sr at 2.52–2.84 Å